Crystal structures (computed, machine-learned potential, ±0.05 eV per atom)

### V3ReB4
Space group Pmm2 (No. 25), 8 atoms in the conventional cell
Cell: a = 2.977 Å, b = 3.058 Å, c = 8.098 Å
V ×1 at 0.0000 0.5000 0.6461
V ×1 at 0.5000 0.5000 0.3594
V ×1 at 0.5000 0.0000 0.8520
Re ×1 at 0.0000 0.0000 0.1503
B ×1 at 0.0000 0.0000 0.4413
B ×1 at 0.0000 0.5000 0.9299
B ×1 at 0.5000 0.5000 0.0563
B ×1 at 0.5000 0.0000 0.5647
Volume 73.7 Å³ per formula unit, formation energy −5.58 eV per formula unit

### WReB
Space group Fmmm (No. 69), 24 atoms in the conventional cell
Cell: a = 4.665 Å, b = 7.782 Å, c = 7.802 Å
Re ×8 at 0.5000 0.5000 0.3306
B ×8 at 0.2500 0.2500 0.2500
W ×8 at 0.5000 0.1670 0.5000
Volume 35.4 Å³ per formula unit, formation energy −0.65 eV per formula unit

### YReB4
Space group Pbam (No. 55), 24 atoms in the conventional cell
Cell: a = 5.961 Å, b = 11.526 Å, c = 3.577 Å
Y ×4 at 0.1273 0.1503 0.0000
Re ×4 at 0.1334 0.4130 0.0000
B ×4 at 0.4764 0.1921 0.5000
B ×4 at 0.2871 0.3150 0.5000
B ×4 at 0.3638 0.4689 0.5000
B ×4 at 0.3865 0.0473 0.5000
Volume 61.4 Å³ per formula unit, formation energy −3.73 eV per formula unit

---

Crystal structures (±5 kJ/mol per atom)

Y3ReB7
Space group Cmcm (No. 63), 44 atoms in the conventional cell
Cell: a = 3.548 Å, b = 15.444 Å, c = 10.012 Å
Y ×8 at 0.0000 0.3370 0.4412
Y ×4 at 0.0000 0.4658 0.7500
Re ×4 at 0.5000 0.2356 0.2500
B ×8 at 0.0000 0.0681 0.4353
B ×8 at 0.0000 0.0433 0.6021
B ×4 at 0.5000 0.3937 0.2500
B ×8 at 0.0000 0.1634 0.1581
Volume 137.2 Å³ per formula unit, formation energy -394 kJ/mol

---

Y2ReB6
Space group Pbam (No. 55), 36 atoms in the conventional cell
Cell: a = 9.165 Å, b = 11.521 Å, c = 3.656 Å
Y ×4 at 0.8233 0.0862 0.0000
Y ×4 at 0.4426 0.1296 0.0000
Re ×4 at 0.1381 0.1790 0.0000
B ×4 at 0.0532 0.0668 0.5000
B ×4 at 0.2485 0.0814 0.5000
B ×4 at 0.2912 0.2348 0.5000
B ×4 at 0.1304 0.3140 0.5000
B ×4 at 0.4819 0.2883 0.5000
B ×4 at 0.1008 0.4717 0.5000
Volume 96.5 Å³ per formula unit, formation energy -588 kJ/mol

---

Zr9Re4B
Space group P6_3/mmc (No. 194), 28 atoms in the conventional cell
Cell: a = 8.486 Å, c = 8.573 Å
Zr ×12 at 0.7989 0.5977 0.9445
Zr ×6 at 0.4601 0.9202 0.7500
Re ×6 at 0.1081 0.2161 0.7500
Re ×2 at 0.0000 0.0000 0.0000
B ×2 at 0.6667 0.3333 0.7500
Volume 267.3 Å³ per formula unit, formation energy -381 kJ/mol
Same arrangement of atoms: Zr9Re4P, Hf9Mo4P, Hf9Mo4Ge, Hf9Re4B

---

Rh18B11
Space group P1 (No. 1), 29 atoms in the conventional cell
Cell: a = 5.470 Å, b = 6.803 Å, c = 9.029 Å, α = 110.57 °, β = 94.96 °, γ = 90.57 °
B ×1 at 0.6532 0.9597 0.4549
B ×1 at 0.3587 0.0513 0.5495
B ×1 at 0.9824 0.6189 0.1825
B ×1 at 0.0213 0.3754 0.8062
B ×1 at 0.9084 0.9060 0.7819
B ×1 at 0.0969 0.0975 0.2249
B ×1 at 0.5400 0.2323 0.9422
B ×1 at 0.4605 0.7646 0.0577
B ×1 at 0.7946 0.2342 0.2710
B ×1 at 0.2055 0.7574 0.7225
B ×1 at 0.8471 0.4728 0.4555
Rh ×1 at 0.7370 0.5256 0.9707
Rh ×1 at 0.2592 0.4702 0.0237
Rh ×1 at 0.5733 0.8569 0.8715
Rh ×1 at 0.4250 0.1443 0.1298
Rh ×1 at 0.8451 0.5619 0.6930
Rh ×1 at 0.1514 0.4463 0.3146
Rh ×1 at 0.4601 0.7434 0.5436
Rh ×1 at 0.5313 0.2621 0.4521
Rh ×1 at 0.3401 0.4783 0.7271
Rh ×1 at 0.6505 0.5278 0.2675
Rh ×1 at 0.8993 0.1865 0.0357
Rh ×1 at 0.1026 0.8144 0.9670
Rh ×1 at 0.7221 0.1455 0.7197
Rh ×1 at 0.2804 0.8516 0.2813
Rh ×1 at 0.2318 0.0983 0.7717
Rh ×1 at 0.7708 0.8971 0.2260
Rh ×1 at 0.9579 0.7990 0.5178
Rh ×1 at 0.0356 0.1935 0.4863
Volume 313.1 Å³ per formula unit, formation energy -761 kJ/mol

---

RhB
Space group P6_3/mmc (No. 194), 4 atoms in the conventional cell
Cell: a = 3.336 Å, c = 4.142 Å
B ×2 at 0.0000 0.0000 0.0000
Rh ×2 at 0.6667 0.3333 0.7500
Volume 20.0 Å³ per formula unit, formation energy -70 kJ/mol

---

Rh7B3
Space group P6_3mc (No. 186), 20 atoms in the conventional cell
Cell: a = 7.458 Å, c = 4.740 Å
B ×6 at 0.3775 0.1887 0.3328
Rh ×2 at 0.3333 0.6667 0.0725
Rh ×6 at 0.7533 0.8767 0.2348
Rh ×6 at 0.9122 0.4561 0.0787
Volume 114.2 Å³ per formula unit, formation energy -215 kJ/mol
Same arrangement of atoms: Sr7Ag3, Ru7B3, Fe7C3, Re7B3